# Relaxed crystal structure (calculated, ±0.03 eV per atom)

Rb2Ni3S4
Space group Fmmm (No. 69), 36 atoms in the conventional cell
Cell: a = 5.866 Å, b = 9.907 Å, c = 13.486 Å
Rb ×8 at 0.0000 0.0000 0.6637
Ni ×4 at 0.5000 0.0000 0.5000
Ni ×8 at 0.2500 0.7500 0.5000
S ×16 at 0.5000 0.6679 0.8928
Volume 195.9 Å³ per formula unit, formation energy -7.99 eV per formula unit


# Relaxed crystal structure (±0.7 kcal/mol per atom)

### Ag2WS4
Space group Pnma (No. 62), 28 atoms in the conventional cell
Cell: a = 7.359 Å, b = 7.146 Å, c = 12.346 Å
Ag ×4 at 0.6010 0.7500 0.0766
Ag ×4 at 0.8847 0.7500 0.9231
W ×4 at 0.6997 0.7500 0.4350
S ×8 at 0.1493 0.4978 0.6264
S ×4 at 0.4262 0.7500 0.3619
S ×4 at 0.7866 0.2500 0.1126
Volume 162.3 Å³ per formula unit, formation energy -35 kcal/mol